# Relaxed crystal structures (calculated, from a machine-learned potential, ±1.2 kcal/mol per atom)

### C2N2Se
Space group Cmce (No. 64), 40 atoms in the conventional cell
Cell: a = 8.967 Å, b = 7.241 Å, c = 12.665 Å
C ×16 at 0.1481 0.1718 0.1228; neighbours 1 N at 1.16 Å, 1 Se at 1.86 Å
Se ×8 at 0.0000 0.3515 0.1243; neighbours 2 C at 1.86 Å
N ×16 at 0.7440 0.5648 0.1217; neighbours 1 C at 1.16 Å
Volume 102.8 Å³ per formula unit, formation energy 79 kcal/mol

---

### C2N2Se
Space group Pbca (No. 61), 40 atoms in the conventional cell
Cell: a = 6.824 Å, b = 12.575 Å, c = 8.621 Å
C ×8 at 0.2177 0.6368 0.1804; neighbours 1 N at 1.16 Å, 1 Se at 1.85 Å
C ×8 at 0.9054 0.1111 0.6084; neighbours 1 N at 1.16 Å, 1 Se at 1.86 Å
Se ×8 at 0.8367 0.8759 0.0121; neighbours 2 C at 1.85 Å
N ×8 at 0.6461 0.8559 0.6982; neighbours 1 C at 1.16 Å
N ×8 at 0.4479 0.6033 0.6753; neighbours 1 C at 1.16 Å
Volume 92.5 Å³ per formula unit, formation energy 78 kcal/mol

---

### C2N2Se3
Space group Pnma (No. 62), 28 atoms in the conventional cell
Cell: a = 9.883 Å, b = 13.212 Å, c = 4.501 Å
C ×8 at 0.2030 0.1048 0.9854; neighbours 1 N at 1.16 Å, 1 Se at 1.85 Å
Se ×8 at 0.0519 0.1121 0.7449; neighbours 1 C at 1.85 Å, 1 Se at 2.34 Å
Se ×4 at 0.9530 0.2500 0.9877; neighbours 2 Se at 2.34 Å
N ×8 at 0.3000 0.0986 0.1308; neighbours 1 C at 1.16 Å
Volume 146.9 Å³ per formula unit, formation energy 77 kcal/mol

---

### Si2CN4
Space group Aea2 (No. 41), 28 atoms in the conventional cell
Cell: a = 5.438 Å, b = 13.923 Å, c = 4.827 Å
Si ×8 at 0.0961 0.2980 0.9334; neighbours 4 N at 1.69–1.72 Å
C ×4 at 0.0000 0.5000 0.9859; neighbours 2 N at 1.20 Å
N ×8 at 0.0244 0.4141 0.9928; neighbours 1 C at 1.20 Å, 1 Si at 1.69 Å
N ×8 at 0.3749 0.2729 0.0868; neighbours 3 Si at 1.72 Å
Volume 91.4 Å³ per formula unit, formation energy -111 kcal/mol